Average Li voltages between lowest structures, 0 K (computed, ±0.14 V)

composition without Li	step	Li per unit of it	voltage against Li metal (V)
MoP2O7	MoP2O7 to LiMoP2O7	0 to 1	3.30